Crystal structures (calculated, machine-learned potential, ±0.05 eV/atom)

### Ag2Ba2CoSe2O2
Space group I4/mmm (No. 139), 18 atoms in the conventional cell
Cell: a = 4.182 Å, c = 20.086 Å
Ba ×4 at 0.0000 0.0000 0.5878
Co ×2 at 0.5000 0.5000 0.5000
Ag ×4 at 0.5000 0.0000 0.7500
Se ×4 at 0.0000 0.0000 0.8379
O ×4 at 0.5000 0.0000 0.0000
Volume 175.7 Å³ per formula unit, formation energy -1.560 eV/atom

### BaC2
Space group C2/c (No. 15), 12 atoms in the conventional cell
Cell: a = 7.479 Å, b = 4.768 Å, c = 8.000 Å, β = 107.61 °
Ba ×4 at 0.5000 0.6832 0.2500
C ×8 at 0.2750 0.1469 0.0511
Volume 68.0 Å³ per formula unit, formation energy -0.152 eV/atom

---

Crystal structure (±1.2 kcal/mol per atom)

ScAg3
Space group Fm-3m (No. 225), 16 atoms in the conventional cell
Cell: a = 6.588 Å
Sc ×4 at 0.0000 0.0000 0.0000
Ag ×8 at 0.7500 0.2500 0.7500
Ag ×4 at 0.0000 0.0000 0.5000
Volume 71.5 Å³ per formula unit, formation energy -13 kcal/mol
Same arrangement of atoms: K3Th, PmCd3, LiY3, Yb3Ac